# Relaxed crystal structures (calculated, ±0.05 eV per atom)

### YB5O9
Space group P2_1/c (No. 14), 60 atoms in the conventional cell
Cell: a = 6.288 Å, b = 11.313 Å, c = 7.969 Å, β = 105.52 °
Y ×4 at 0.7532 0.1792 0.6419; neighbours 10 O at 2.29–2.95 Å
B ×4 at 0.7998 0.8749 0.5863; neighbours 4 O at 1.44–1.49 Å
B ×4 at 0.8678 0.4715 0.7561; neighbours 3 O at 1.37 Å
B ×4 at 0.7659 0.7476 0.8275; neighbours 3 O at 1.36 Å
B ×4 at 0.7123 0.0578 0.9497; neighbours 3 O at 1.35–1.38 Å
B ×4 at 0.5013 0.9040 0.7199; neighbours 4 O at 1.44–1.49 Å
O ×4 at 0.9126 0.9857 0.6598; neighbours 2 B at 1.37–1.48 Å, 1 Y at 2.40 Å
O ×4 at 0.8878 0.7812 0.7175; neighbours 2 B at 1.36–1.49 Å, 1 Y at 2.52 Å
O ×4 at 0.7874 0.5160 0.5908; neighbours 2 B at 1.37 Å
O ×4 at 0.8573 0.6544 0.9281; neighbours 2 B at 1.36–1.44 Å, 1 Y at 2.67 Å
O ×4 at 0.7678 0.1735 0.9488; neighbours 1 B at 1.35 Å, 2 Y at 2.29–2.42 Å
O ×4 at 0.7401 0.4020 0.8302; neighbours 2 B at 1.37–1.46 Å, 2 Y at 2.63–2.95 Å
O ×4 at 0.5646 0.8847 0.5597; neighbours 2 B at 1.44 Å, 1 Y at 2.32 Å
O ×4 at 0.5859 0.0167 0.7935; neighbours 2 B at 1.37–1.44 Å, 1 Y at 2.57 Å
O ×4 at 0.5731 0.8002 0.8356; neighbours 2 B at 1.37–1.49 Å, 1 Y at 2.51 Å
Volume 136.6 Å³ per formula unit, formation energy -44.51 eV per formula unit

---

### K2Mn2S3O12
Space group P2_12_12_1 (No. 19), 76 atoms in the conventional cell
Cell: a = 7.901 Å, b = 9.947 Å, c = 15.129 Å
K ×4 at 0.7162 0.0279 0.8591; neighbours 8 O at 2.64–3.38 Å
K ×4 at 0.5392 0.3514 0.9405; neighbours 10 O at 2.63–3.51 Å
Mn ×4 at 0.9614 0.7534 0.9859; neighbours 6 O at 2.03–2.45 Å, 1 Mn at 2.80 Å
Mn ×4 at 0.8083 0.4260 0.5972; neighbours 4 O at 1.59–1.76 Å, 1 Mn at 2.80 Å
S ×4 at 0.3027 0.8525 0.2063; neighbours 2 O at 1.47–1.66 Å, 1 S at 2.20 Å
S ×4 at 0.0655 0.3719 0.8899; neighbours 3 O at 1.46–1.92 Å
S ×4 at 0.0275 0.8225 0.2003; neighbours 3 O at 1.44–1.46 Å, 1 S at 2.20 Å
O ×4 at 0.2911 0.9599 0.1230; neighbours 1 O at 1.46 Å, 1 S at 1.66 Å, 1 K at 2.90 Å
O ×4 at 0.5060 0.0459 0.4432; neighbours 2 Mn at 1.70–2.11 Å, 2 K at 2.64 Å
O ×4 at 0.8615 0.7743 0.8329; neighbours 1 S at 1.47 Å, 1 Mn at 2.45 Å, 1 K at 2.80 Å
O ×4 at 0.0764 0.7804 0.5974; neighbours 1 S at 1.46 Å, 3 K at 2.86–3.17 Å
O ×4 at 0.0541 0.4481 0.3210; neighbours 1 S at 1.44 Å, 2 K at 2.79–3.02 Å
O ×4 at 0.4770 0.2790 0.6306; neighbours 1 S at 1.46 Å, 1 Mn at 2.27 Å, 1 K at 2.91 Å
O ×4 at 0.9613 0.5425 0.9139; neighbours 1 O at 1.46 Å, 1 S at 1.92 Å, 1 Mn at 2.36 Å
O ×4 at 0.7752 0.2805 0.5337; neighbours 3 Mn at 1.76–2.12 Å
O ×4 at 0.1771 0.3794 0.9672; neighbours 1 S at 1.47 Å, 3 K at 2.80–2.90 Å
O ×4 at 0.0099 0.2709 0.2128; neighbours 1 S at 1.44 Å, 2 K at 2.63–2.80 Å
O ×4 at 0.1886 0.9506 0.4303; neighbours 1 Mn at 1.60 Å, 3 K at 3.07–3.51 Å
O ×4 at 0.8127 0.3914 0.7000; neighbours 1 Mn at 1.59 Å
Volume 297.2 Å³ per formula unit, formation energy -26.08 eV per formula unit

---

### Na9FeMo6O24
Space group R-3 (No. 148), 240 atoms in the conventional cell
Cell: a = 14.741 Å, c = 19.045 Å
Na ×18 at 0.1195 0.6863 0.4176; neighbours 7 O at 2.31–2.85 Å
Na ×18 at 0.4531 0.3538 0.2818; neighbours 6 O at 2.31–2.64 Å
Na ×18 at 0.1097 0.6911 0.2171; neighbours 6 O at 2.29–2.91 Å
Fe ×6 at 0.3333 0.6667 0.4111; neighbours 6 O at 1.99 Å
Mo ×18 at 0.3372 0.8609 0.3042; neighbours 4 O at 1.74–1.80 Å
Mo ×18 at 0.2020 0.1785 0.1444; neighbours 4 O at 1.74–1.81 Å
O ×18 at 0.4726 0.9169 0.2984; neighbours 1 Mo at 1.74 Å, 3 Na at 2.40–2.85 Å
O ×18 at 0.2804 0.8356 0.2202; neighbours 1 Mo at 1.76 Å, 3 Na at 2.29–2.81 Å
O ×18 at 0.3040 0.9481 0.3448; neighbours 1 Mo at 1.77 Å, 3 Na at 2.40–2.45 Å
O ×18 at 0.2763 0.7390 0.3518; neighbours 1 Mo at 1.80 Å, 1 Fe at 2.00 Å, 1 Na at 2.39 Å
O ×18 at 0.1330 0.2461 0.1448; neighbours 1 Mo at 1.74 Å, 3 Na at 2.38–2.91 Å
O ×18 at 0.8743 0.4718 0.3920; neighbours 1 Mo at 1.75 Å, 2 Na at 2.31–2.39 Å
O ×18 at 0.3293 0.2685 0.1749; neighbours 1 Mo at 1.77 Å, 3 Na at 2.36–2.60 Å
O ×18 at 0.4660 0.7316 0.8672; neighbours 1 Mo at 1.81 Å, 1 Fe at 1.99 Å, 1 Na at 2.31 Å
Volume 597.3 Å³ per formula unit, formation energy -84.55 eV per formula unit

---

### Na4W5O15
Space group C2/m (No. 12), 48 atoms in the conventional cell
Cell: a = 16.330 Å, b = 5.443 Å, c = 6.667 Å, β = 105.80 °
Na ×4 at 0.0990 0.5000 0.8956; neighbours 12 O at 2.69–2.75 Å
Na ×4 at 0.1984 0.0000 0.3011; neighbours 12 O at 2.69–2.74 Å
W ×4 at 0.1989 0.0000 0.7977; neighbours 6 O at 1.91–1.94 Å
W ×4 at 0.4014 0.0000 0.6003; neighbours 6 O at 1.90–1.95 Å
W ×2 at 0.0000 0.0000 0.0000; neighbours 6 O at 1.92 Å
O ×4 at 0.2500 0.2500 0.0000; neighbours 2 W at 1.94 Å, 4 Na at 2.74 Å
O ×8 at 0.3486 0.7523 0.3992; neighbours 2 W at 1.91–1.93 Å, 3 Na at 2.70–2.72 Å
O ×8 at 0.4496 0.2476 0.8031; neighbours 2 W at 1.92 Å, 3 Na at 2.70 Å
O ×4 at 0.2999 0.0000 0.7001; neighbours 2 W at 1.93–1.95 Å, 4 Na at 2.72–2.75 Å
O ×4 at 0.3989 0.5000 0.0964; neighbours 2 W at 1.91–1.93 Å, 3 Na at 2.69–2.72 Å
O ×2 at 0.5000 0.0000 0.5000; neighbours 2 W at 1.90 Å, 2 Na at 2.69 Å
Volume 285.1 Å³ per formula unit, formation energy -53.98 eV per formula unit

---

### Mg3Mo2Al18
Space group Fd-3m (No. 227), 184 atoms in the conventional cell, origin choice 2
Cell: a = 14.592 Å
Mg ×16 at 0.5000 0.2500 0.2500; neighbours 12 Al at 3.10 Å, 2 Mg at 3.16 Å
Mg ×8 at 0.3750 0.8750 0.8750; neighbours 4 Mg at 3.16 Å, 12 Al at 3.19 Å
Al ×48 at 0.3750 0.8750 0.2329; neighbours 2 Mo at 2.59 Å, 10 Al at 2.70–2.93 Å
Al ×96 at 0.1773 0.3091 0.3091; neighbours 8 Al at 2.70–2.99 Å, 1 Mo at 2.86 Å, 3 Mg at 3.10–3.19 Å
Mo ×16 at 0.0000 0.2500 0.2500; neighbours 12 Al at 2.59–2.86 Å
Volume 388.4 Å³ per formula unit, formation energy -3.78 eV per formula unit

---

### Mn4SiO7
Space group P6_3 (No. 173), 24 atoms in the conventional cell
Cell: a = 8.012 Å, c = 4.825 Å
Mn ×2 at 0.0000 0.0000 0.0123; neighbours 6 O at 1.90 Å, 2 Mn at 2.41 Å
Mn ×6 at 0.5919 0.7050 0.5025; neighbours 6 O at 2.08–2.32 Å
Si ×2 at 0.6667 0.3333 0.4374; neighbours 4 O at 1.62–1.64 Å
O ×2 at 0.3333 0.6667 0.2728; neighbours 1 Si at 1.62 Å, 3 Mn at 2.23 Å
O ×6 at 0.9489 0.1525 0.7625; neighbours 4 Mn at 1.90–2.19 Å
O ×6 at 0.8696 0.3737 0.2968; neighbours 1 Si at 1.64 Å, 3 Mn at 2.08–2.32 Å
Volume 134.1 Å³ per formula unit, formation energy -28.12 eV per formula unit